Polymorphs of CaWO3 (computed, ±7 meV/atom)

A) Cm, 61.1 Å³ per formula unit, relative energy 76 meV/atom; a = 5.614 Å, b = 5.526 Å, c = 3.939 Å, β = 90.2 °
   Ca (0.995, 0.500, 0.515): 12 O at 2.59–3.02 Å
   W (0.528, 0.500, 0.010): 6 O at 1.97 Å
   O (0.533, 0.500, 0.510): 2 W at 1.97 Å, 4 Ca at 2.59–3.02 Å
   O (0.781, 0.252, 0.010): 2 W at 1.97 Å, 4 Ca at 2.67–2.92 Å
B) Pnma, 58.8 Å³ per formula unit, relative energy 0 meV/atom; a = 5.591 Å, b = 7.765 Å, c = 5.418 Å
   Ca (0.052, 0.250, 0.012): 9 O at 2.35–3.13 Å
   W (0.000, 0.500, 0.500): 6 O at 2.00 Å
   O (0.523, 0.750, 0.084): 2 W at 2.00 Å, 3 Ca at 2.35–3.13 Å
   O (0.293, 0.043, 0.297): 2 W at 2.00 Å, 3 Ca at 2.40–2.70 Å

Polymorphs of CaWO4 (±4 kJ/mol)

A) I4_1/a, 77.2 Å³ per formula unit, energy above the lowest 0.0 kJ/mol; a = 5.225 Å, c = 11.305 Å; origin choice 2
   Ca (0.000, 0.750, 0.875): 8 O at 2.43–2.46 Å
   W (0.500, 0.250, 0.875): 4 O at 1.79 Å
   O (0.346, 0.508, 0.211): 1 W at 1.79 Å, 2 Ca at 2.43–2.46 Å
B) Cmce, 66.4 Å³ per formula unit, energy above the lowest 129.1 kJ/mol; a = 7.687 Å, b = 13.230 Å, c = 5.222 Å
   Ca (0.750, 0.161, 0.750): 11 O at 2.37–2.96 Å
   W (0.500, 0.092, 0.206): 7 O at 1.79–2.76 Å
   O (0.250, 0.851, 0.750): 2 W at 2.07 Å, 3 Ca at 2.51–2.62 Å
   O (0.500, 0.300, 0.499): 1 W at 1.79 Å, 4 Ca at 2.38–2.96 Å
   O (0.149, 0.000, 0.500): 2 W at 1.99 Å, 2 Ca at 2.62 Å
   O (0.500, 0.407, 0.051): 2 W at 1.80–2.76 Å, 2 Ca at 2.37 Å